Crystal structures (computed, machine-learned potential, ±0.05 eV/atom)

HoCo2B2
Space group I4/mmm (No. 139), 10 atoms in the conventional cell
Cell: a = 3.542 Å, c = 9.226 Å
Ho ×2 at 0.0000 0.0000 0.0000; neighbours 10 B at 2.84–3.26 Å, 8 Co at 2.91 Å, 4 Ho at 3.54 Å
Co ×4 at 0.0000 0.5000 0.2500; neighbours 4 B at 2.01 Å, 4 Co at 2.50 Å, 4 Ho at 2.91 Å
B ×4 at 0.0000 0.0000 0.3537; neighbours 4 Co at 2.01 Å, 5 Ho at 2.84–3.26 Å
Volume 57.9 Å³ per formula unit, formation energy -0.533 eV/atom

Sr3CuLaRuO8
Space group P1 (No. 1), 14 atoms in the conventional cell
Cell: a = 5.567 Å, b = 5.573 Å, c = 6.743 Å, α = 89.57 °, β = 65.78 °, γ = 88.79 °
Sr ×1 at 0.1366 0.5060 0.7213; neighbours 9 O at 2.43–2.93 Å
Sr ×1 at 0.6458 0.9964 0.7123; neighbours 9 O at 2.40–2.91 Å
Sr ×1 at 0.8602 0.4943 0.2827; neighbours 9 O at 2.44–2.92 Å
La ×1 at 0.3426 0.0074 0.2831; neighbours 9 O at 2.32–3.02 Å
Cu ×1 at 0.0029 0.9996 0.9945; neighbours 6 O at 1.99–2.09 Å
Ru ×1 at 0.5021 0.5000 0.9967; neighbours 6 O at 1.90–2.03 Å
O ×1 at 0.2687 0.2594 0.9883; neighbours 1 Ru at 1.90 Å, 1 Cu at 2.08 Å, 3 Sr at 2.58–2.65 Å, 1 La at 2.59 Å
O ×1 at 0.2514 0.7462 0.0089; neighbours 1 Ru at 1.91 Å, 1 Cu at 1.99 Å, 1 La at 2.58 Å, 3 Sr at 2.63–2.69 Å
O ×1 at 0.3290 0.4767 0.3265; neighbours 1 Ru at 2.03 Å, 3 Sr at 2.43–2.85 Å, 2 La at 2.63–2.97 Å
O ×1 at 0.7209 0.7447 0.0248; neighbours 1 Ru at 1.91 Å, 1 Cu at 2.09 Å, 1 La at 2.55 Å, 3 Sr at 2.57–2.71 Å
O ×1 at 0.1661 0.9847 0.6591; neighbours 1 Cu at 2.06 Å, 1 La at 2.32 Å, 4 Sr at 2.70–2.93 Å
O ×1 at 0.7430 0.2521 0.9996; neighbours 1 Ru at 1.91 Å, 1 Cu at 1.99 Å, 3 Sr at 2.64 Å, 1 La at 2.66 Å
O ×1 at 0.8625 0.0160 0.3234; neighbours 1 Cu at 2.03 Å, 3 Sr at 2.40–2.92 Å, 2 La at 2.57–3.02 Å
O ×1 at 0.6682 0.5165 0.6788; neighbours 1 Ru at 1.96 Å, 5 Sr at 2.44–2.91 Å
Volume 190.7 Å³ per formula unit, formation energy -2.443 eV/atom